Relaxed crystal structure (computed, ±1.2 kcal/mol per atom)

CdH6S4O16
Space group P2_1/c (No. 14), 54 atoms in the conventional cell
Cell: a = 5.450 Å, b = 17.177 Å, c = 7.971 Å, β = 90.83 °
Cd ×2 at 0.5000 0.5000 0.5000; neighbours 6 O at 2.23–2.33 Å
H ×4 at 0.9850 0.1502 0.6094; neighbours 1 O at 0.98 Å
H ×4 at 0.6661 0.8014 0.7008; neighbours 1 O at 0.99 Å
H ×4 at 0.2628 0.6518 0.4732; neighbours 1 O at 1.04 Å
S ×4 at 0.9947 0.4272 0.3177; neighbours 3 O at 1.50–1.60 Å
S ×4 at 0.3264 0.6426 0.2088; neighbours 4 O at 1.42–1.54 Å
O ×4 at 0.0619 0.1515 0.7213; neighbours 1 H at 0.98 Å, 1 S at 1.60 Å
O ×4 at 0.1933 0.2841 0.5892
O ×4 at 0.2547 0.5933 0.6081; neighbours 1 S at 1.53 Å, 1 Cd at 2.27 Å
O ×4 at 0.8248 0.5771 0.5395; neighbours 1 S at 1.50 Å, 1 Cd at 2.23 Å
O ×4 at 0.5779 0.4332 0.7499; neighbours 1 S at 1.44 Å, 1 Cd at 2.33 Å
O ×4 at 0.1170 0.8549 0.6007; neighbours 1 S at 1.42 Å
O ×4 at 0.5256 0.8085 0.6231; neighbours 1 H at 0.99 Å, 1 S at 1.54 Å
O ×4 at 0.7195 0.3120 0.6302; neighbours 1 H at 1.04 Å, 1 S at 1.53 Å
Volume 373.0 Å³ per formula unit, formation energy -607 kcal/mol